Lu selenides (calculated, from a machine-learned potential, ±3 kJ/mol per atom of the compound)

compound: LuSe, Lu2Se3
Se per Lu: 1.00, 1.50
formation energy per Lu (kJ/mol): -350, -511
formation energy per Se (kJ/mol): -350, -341

2 LuSe + Se → Lu2Se3: -323 ± 18 kJ/mol, or -323 per Se